# Relaxed crystal structures (computed, from a machine-learned potential, ±0.05 eV/atom)

### NbNiGe
Space group Pnma (No. 62), 12 atoms in the conventional cell
Cell: a = 6.288 Å, b = 3.757 Å, c = 7.163 Å
Nb ×4 at 0.0185 0.7500 0.1774
Ni ×4 at 0.1561 0.7500 0.5680
Ge ×4 at 0.7789 0.7500 0.6171
Volume 42.3 Å³ per formula unit, formation energy −0.597 eV/atom

### BaTi2As2O
Space group P4/mmm (No. 123), 6 atoms in the conventional cell
Cell: a = 4.025 Å, c = 7.310 Å
Ba ×1 at 0.5000 0.5000 0.5000
Ti ×2 at 0.0000 0.5000 0.0000
As ×2 at 0.0000 0.0000 0.2433
O ×1 at 0.5000 0.5000 0.0000
Volume 118.4 Å³ per formula unit, formation energy −1.755 eV/atom

### K2Mo3As4O20
Space group C2/c (No. 15), 116 atoms in the conventional cell
Cell: a = 17.398 Å, b = 8.878 Å, c = 11.905 Å, β = 113.00 °
K ×8 at 0.6002 0.7438 0.1084
Mo ×8 at 0.6671 0.9970 0.8614
Mo ×4 at 0.5000 0.5755 0.7500
As ×8 at 0.8596 0.8475 0.5386
As ×8 at 0.8172 0.1547 0.7658
O ×8 at 0.6097 0.5308 0.7357
O ×8 at 0.5346 0.6964 0.8693
O ×8 at 0.7004 0.5021 0.5110
O ×8 at 0.9218 0.4954 0.2659
O ×8 at 0.7978 0.7113 0.1605
O ×8 at 0.7701 0.5655 0.7573
O ×8 at 0.8601 0.2435 0.9072
O ×8 at 0.9591 0.8853 0.6226
O ×8 at 0.6775 0.7766 0.3888
O ×8 at 0.6328 0.0388 0.4732
Volume 423.2 Å³ per formula unit, formation energy −1.784 eV/atom

### Cu2ClO3
Space group R-3m (No. 166), 36 atoms in the conventional cell
Cell: a = 6.204 Å, c = 13.413 Å
Cu ×3 at 0.3333 0.6667 0.1667
Cu ×9 at 0.1667 0.8333 0.3333
Cl ×6 at 0.3333 0.6667 0.4718
O ×18 at 0.4671 0.5329 0.2661
Volume 74.5 Å³ per formula unit, formation energy −0.219 eV/atom

### LaTaO4
Space group Pbca (No. 61), 48 atoms in the conventional cell
Cell: a = 7.483 Å, b = 7.975 Å, c = 11.012 Å
La ×8 at 0.2486 0.8712 0.0265
Ta ×8 at 0.4998 0.6105 0.2501
O ×8 at 0.2499 0.6274 0.3072
O ×8 at 0.5689 0.6228 0.4208
O ×8 at 0.5010 0.8727 0.2514
O ×8 at 0.0684 0.3750 0.5789
Volume 82.1 Å³ per formula unit, formation energy −3.511 eV/atom

### Sr3Ta6Si4O26
Space group P-62m (No. 189), 39 atoms in the conventional cell
Cell: a = 8.892 Å, c = 7.595 Å
Sr ×3 at 0.4001 0.4001 0.5000
Ta ×6 at 0.0000 0.2384 0.7551
Si ×4 at 0.6667 0.3333 0.2114
O ×3 at 0.0000 0.2136 0.5000
O ×12 at 0.5093 0.6864 0.2953
O ×2 at 0.3333 0.6667 0.0000
O ×3 at 0.2888 0.0000 0.0000
O ×6 at 0.8119 0.0000 0.2274
Volume 520.1 Å³ per formula unit, formation energy −3.253 eV/atom

### BiSeCl
Space group Pnma (No. 62), 12 atoms in the conventional cell
Cell: a = 8.019 Å, b = 4.198 Å, c = 9.259 Å
Bi ×4 at 0.6930 0.7500 0.5880
Se ×4 at 0.0278 0.7500 0.1693
Cl ×4 at 0.8548 0.2500 0.4267
Volume 77.9 Å³ per formula unit, formation energy −0.654 eV/atom

### KSm2Cl5
Space group P2_1/c (No. 14), 32 atoms in the conventional cell
Cell: a = 8.778 Å, b = 7.773 Å, c = 12.536 Å, β = 90.06 °
K ×4 at 0.0092 0.9566 0.3303
Sm ×4 at 0.7513 0.5701 0.5063
Sm ×4 at 0.4991 0.0237 0.6769
Cl ×4 at 0.0382 0.6703 0.5912
Cl ×4 at 0.2792 0.4545 0.9976
Cl ×4 at 0.2680 0.3050 0.7177
Cl ×4 at 0.5393 0.3391 0.3996
Cl ×4 at 0.2825 0.6706 0.3167
Volume 213.8 Å³ per formula unit, formation energy −2.655 eV/atom